Relaxed crystal structures (calculated, machine-learned potential, ±0.05 eV per atom)

### KTlCl2
Space group Fd-3m (No. 227), 64 atoms in the conventional cell, origin choice 2
Cell: a = 12.592 Å
K ×16 at 0.0000 0.7500 0.2500; neighbours 6 Cl at 3.11 Å
Tl ×16 at 0.0000 0.2500 0.2500; neighbours 6 Cl at 3.19 Å
Cl ×32 at 0.7534 0.7534 0.2534; neighbours 3 K at 3.11 Å, 3 Tl at 3.19 Å
Volume 124.8 Å³ per formula unit, formation energy -6.57 eV per formula unit

---

### Cu3PrFe4O12
Space group Im-3 (No. 204), 40 atoms in the conventional cell
Cell: a = 7.364 Å
Pr ×2 at 0.0000 0.0000 0.0000; neighbours 12 O at 2.60 Å
Fe ×8 at 0.2500 0.2500 0.7500; neighbours 6 O at 1.99 Å
Cu ×6 at 0.0000 0.5000 0.0000; neighbours 4 O at 1.86 Å
O ×24 at 0.1894 0.5000 0.6675; neighbours 1 Cu at 1.86 Å, 2 Fe at 1.99 Å, 1 Pr at 2.60 Å
Volume 199.7 Å³ per formula unit, formation energy -31.78 eV per formula unit

---

### CuNCl3
Space group P-1 (No. 2), 20 atoms in the conventional cell
Cell: a = 3.822 Å, b = 10.233 Å, c = 11.772 Å, α = 89.97 °, β = 88.82 °, γ = 89.91 °
Cu ×2 at 0.6540 0.5629 0.6159; neighbours 4 Cl at 2.14–2.25 Å
Cu ×2 at 0.8439 0.0629 0.8841; neighbours 4 Cl at 2.14–2.25 Å
N ×2 at 0.5892 0.5413 0.0064; neighbours 1 N at 1.10 Å
N ×2 at 0.0132 0.0504 0.5155; neighbours 1 N at 1.10 Å
Cl ×2 at 0.6448 0.7514 0.6955; neighbours 1 Cu at 2.14 Å
Cl ×2 at 0.8484 0.2514 0.8044; neighbours 1 Cu at 2.14 Å
Cl ×2 at 0.9962 0.5043 0.7480; neighbours 1 Cu at 2.14 Å
Cl ×2 at 0.4992 0.0047 0.7526; neighbours 1 Cu at 2.14 Å
Cl ×2 at 0.3401 0.6328 0.4717; neighbours 2 Cu at 2.22–2.25 Å
Cl ×2 at 0.1580 0.1330 0.0282; neighbours 2 Cu at 2.22–2.25 Å
Volume 115.1 Å³ per formula unit, formation energy -1.66 eV per formula unit

---

### PrY3S6
Space group P2_1/m (No. 11), 20 atoms in the conventional cell
Cell: a = 10.991 Å, b = 3.962 Å, c = 11.270 Å, β = 108.65 °
Pr ×2 at 0.0486 0.7500 0.6937; neighbours 8 S at 2.88–3.03 Å
Y ×2 at 0.6806 0.7500 0.5018; neighbours 7 S at 2.69–2.91 Å
Y ×2 at 0.4394 0.7500 0.8323; neighbours 6 S at 2.65–2.76 Å
Y ×2 at 0.1611 0.7500 0.0860; neighbours 6 S at 2.65–2.78 Å
S ×2 at 0.4794 0.7500 0.6124; neighbours 4 Y at 2.65–2.86 Å
S ×2 at 0.8061 0.7500 0.7509; neighbours 3 Y at 2.65–2.70 Å, 1 Pr at 2.94 Å
S ×2 at 0.3952 0.7500 0.0592; neighbours 4 Y at 2.68–2.75 Å
S ×2 at 0.9173 0.7500 0.0951; neighbours 3 Y at 2.71–2.78 Å, 2 Pr at 3.03 Å
S ×2 at 0.7374 0.7500 0.2732; neighbours 3 Y at 2.76–2.84 Å, 2 Pr at 3.01 Å
S ×2 at 0.1172 0.7500 0.4635; neighbours 3 Pr at 2.88–2.92 Å, 2 Y at 2.91 Å
Volume 232.5 Å³ per formula unit, formation energy -24.45 eV per formula unit

---

### CaV8O8F8
Space group P1 (No. 1), 25 atoms in the conventional cell
Cell: a = 4.908 Å, b = 5.634 Å, c = 10.223 Å, α = 95.77 °, β = 91.90 °, γ = 92.34 °
Ca ×1 at 0.5106 0.3758 0.6257; neighbours 2 F at 2.09–2.13 Å, 4 O at 2.17–2.25 Å
V ×1 at 0.5017 0.8030 0.7566; neighbours 3 O at 2.00–2.25 Å, 3 F at 2.03–2.39 Å
V ×1 at 0.5049 0.4981 0.0034; neighbours 4 O at 1.94–2.15 Å, 2 F at 2.04 Å
V ×1 at 0.5245 0.2436 0.2583; neighbours 3 O at 1.86–2.01 Å, 3 F at 2.06–2.09 Å
V ×1 at 0.5200 0.9431 0.4763; neighbours 4 O at 1.86–2.17 Å, 2 F at 2.00–2.51 Å
V ×1 at 0.9941 0.2618 0.7756; neighbours 3 O at 1.87–2.01 Å, 3 F at 2.01–2.25 Å
V ×1 at 0.0285 0.7302 0.2288; neighbours 3 O at 1.89–2.03 Å, 3 F at 2.05–2.08 Å, 1 V at 2.85 Å
V ×1 at 0.0144 0.4926 0.4895; neighbours 4 F at 2.04–2.20 Å, 2 O at 2.07 Å
V ×1 at 0.0064 0.9978 0.0065; neighbours 4 F at 1.95–2.00 Å, 2 O at 1.96–1.99 Å, 1 V at 2.85 Å
O ×1 at 0.8202 0.2673 0.9353; neighbours 3 V at 1.87–2.15 Å
O ×1 at 0.6928 0.5162 0.1743; neighbours 3 V at 1.94–2.03 Å
O ×1 at 0.6803 0.2664 0.4280; neighbours 3 V at 1.86–2.08 Å, 1 Ca at 2.25 Å
O ×1 at 0.7080 0.0533 0.6691; neighbours 3 V at 2.00–2.17 Å, 1 Ca at 2.17 Å
O ×1 at 0.3466 0.7073 0.5633; neighbours 3 V at 1.86–2.10 Å, 1 Ca at 2.21 Å
O ×1 at 0.3251 0.9518 0.3111; neighbours 3 V at 1.92–2.01 Å
O ×1 at 0.3325 0.4607 0.8238; neighbours 3 V at 1.98–2.25 Å, 1 Ca at 2.25 Å
O ×1 at 0.1891 0.7199 0.0630; neighbours 3 V at 1.89–2.10 Å
F ×1 at 0.8450 0.7723 0.4094; neighbours 3 V at 2.00–2.08 Å
F ×1 at 0.8788 0.5698 0.6922; neighbours 3 V at 2.10–2.39 Å, 1 Ca at 2.13 Å
F ×1 at 0.8268 0.0250 0.1800; neighbours 3 V at 2.00–2.09 Å
F ×1 at 0.6914 0.7924 0.9397; neighbours 3 V at 1.95–2.07 Å
F ×1 at 0.3203 0.2070 0.0743; neighbours 3 V at 1.96–2.09 Å
F ×1 at 0.1980 0.4477 0.3086; neighbours 3 V at 2.05–2.08 Å
F ×1 at 0.1740 0.9713 0.8311; neighbours 3 V at 1.99–2.03 Å
F ×1 at 0.1437 0.1875 0.5699; neighbours 1 Ca at 2.09 Å, 3 V at 2.09–2.51 Å
Volume 280.8 Å³ per formula unit, formation energy -66.46 eV per formula unit

---

### K4H4B10O19
Space group C2/c (No. 15), 148 atoms in the conventional cell
Cell: a = 17.898 Å, b = 6.813 Å, c = 13.138 Å, β = 94.77 °
K ×8 at 0.0611 0.1319 0.4327; neighbours 11 O at 2.78–3.44 Å
K ×8 at 0.2848 0.1085 0.6534; neighbours 8 O at 2.67–3.43 Å
B ×8 at 0.4168 0.3402 0.3128; neighbours 3 O at 1.36 Å
B ×8 at 0.0361 0.6574 0.3300; neighbours 4 O at 1.45–1.50 Å
B ×8 at 0.1084 0.6074 0.4982; neighbours 3 O at 1.35–1.41 Å
B ×8 at 0.2255 0.5940 0.5996; neighbours 3 O at 1.35–1.38 Å
B ×8 at 0.1305 0.8377 0.6446; neighbours 4 O at 1.45–1.50 Å
H ×8 at 0.0620 0.6615 0.7244; neighbours 1 O at 0.97 Å
H ×8 at 0.3307 0.5882 0.6557; neighbours 1 O at 0.99 Å
O ×8 at 0.0965 0.7768 0.2861; neighbours 2 B at 1.37–1.50 Å, 2 K at 3.19–3.43 Å
O ×8 at 0.1369 0.0502 0.6439; neighbours 2 B at 1.38–1.45 Å, 2 K at 2.67–3.04 Å
O ×8 at 0.4811 0.2926 0.3704; neighbours 2 B at 1.36–1.48 Å, 2 K at 2.80 Å
O ×4 at 0.5000 0.0360 0.2500; neighbours 2 B at 1.45 Å
O ×8 at 0.0727 0.5367 0.4109; neighbours 2 B at 1.35–1.46 Å, 2 K at 2.78–2.92 Å
O ×8 at 0.1732 0.5017 0.5328; neighbours 2 B at 1.38–1.41 Å, 2 K at 2.72–3.41 Å
O ×8 at 0.2946 0.5082 0.6126; neighbours 1 H at 0.99 Å, 1 B at 1.37 Å, 2 K at 2.78–2.86 Å
O ×8 at 0.2091 0.7592 0.6496; neighbours 2 B at 1.35–1.50 Å, 2 K at 2.74–2.78 Å
O ×8 at 0.0936 0.7778 0.7334; neighbours 1 H at 0.97 Å, 1 B at 1.45 Å, 3 K at 2.78–3.44 Å
O ×8 at 0.0886 0.7686 0.5490; neighbours 2 B at 1.35–1.49 Å, 2 K at 2.79–2.93 Å
Volume 399.1 Å³ per formula unit, formation energy -91.11 eV per formula unit

---

### LiBiSiO4
Space group P2_1/c (No. 14), 84 atoms in the conventional cell
Cell: a = 9.464 Å, b = 6.932 Å, c = 18.938 Å, β = 119.99 °
Li ×4 at 0.8313 0.9747 0.5826; neighbours 3 O at 1.94 Å
Li ×4 at 0.1649 0.0239 0.9159; neighbours 3 O at 1.94 Å
Li ×4 at 0.4998 0.1416 0.2500; neighbours 3 O at 1.84 Å
Si ×4 at 0.1426 0.7503 0.0911; neighbours 4 O at 1.61–1.68 Å
Si ×4 at 0.8177 0.7488 0.7303; neighbours 4 O at 1.61–1.68 Å
Si ×4 at 0.5394 0.7503 0.4287; neighbours 4 O at 1.61–1.68 Å
Bi ×4 at 0.1226 0.2522 0.1017; neighbours 5 O at 2.21–2.35 Å
Bi ×4 at 0.7967 0.2478 0.7097; neighbours 5 O at 2.21–2.35 Å
Bi ×4 at 0.5808 0.2521 0.4387; neighbours 5 O at 2.21–2.35 Å
O ×4 at 0.9523 0.4356 0.9022; neighbours 1 Si at 1.61 Å, 1 Li at 1.94 Å, 1 Bi at 2.27 Å
O ×4 at 0.9474 0.0619 0.8999; neighbours 1 Si at 1.61 Å, 1 Li at 1.94 Å, 1 Bi at 2.27 Å
O ×4 at 0.6423 0.2478 0.5751; neighbours 1 Si at 1.68 Å, 2 Bi at 2.21–2.35 Å
O ×4 at 0.8025 0.5611 0.6767; neighbours 1 Si at 1.61 Å, 1 Li at 1.94 Å, 1 Bi at 2.27 Å
O ×4 at 0.1501 0.7525 0.0041; neighbours 1 Si at 1.68 Å, 2 Bi at 2.21–2.35 Å
O ×4 at 0.8013 0.9348 0.6756; neighbours 1 Si at 1.61 Å, 1 Li at 1.94 Å, 1 Bi at 2.27 Å
O ×4 at 0.3088 0.2492 0.2353; neighbours 1 Si at 1.62 Å, 1 Li at 1.84 Å, 1 Bi at 2.25 Å
O ×4 at 0.4706 0.7452 0.3311; neighbours 1 Si at 1.62 Å, 1 Li at 1.84 Å, 1 Bi at 2.25 Å
O ×4 at 0.6484 0.5649 0.4763; neighbours 1 Si at 1.61 Å, 1 Li at 1.94 Å, 1 Bi at 2.27 Å
O ×4 at 0.3532 0.4385 0.0264; neighbours 1 Si at 1.61 Å, 1 Li at 1.94 Å, 1 Bi at 2.27 Å
O ×4 at 0.9919 0.7485 0.8210; neighbours 1 Si at 1.68 Å, 2 Bi at 2.21–2.35 Å
O ×4 at 0.3379 0.7458 0.1542; neighbours 1 Si at 1.62 Å, 1 Li at 1.84 Å, 1 Bi at 2.25 Å
Volume 89.7 Å³ per formula unit, formation energy -15.88 eV per formula unit

---

### Gd3NbO7
Space group P-1 (No. 2), 22 atoms in the conventional cell
Cell: a = 6.381 Å, b = 6.479 Å, c = 7.590 Å, α = 73.10 °, β = 89.84 °, γ = 82.50 °
Gd ×2 at 0.2611 0.4653 0.8825; neighbours 7 O at 2.30–2.46 Å
Gd ×2 at 0.2584 0.4639 0.3884; neighbours 8 O at 2.24–3.15 Å
Gd ×2 at 0.4538 0.9934 0.2508; neighbours 7 O at 2.20–2.41 Å
Nb ×1 at 0.0000 0.0000 0.0000; neighbours 6 O at 1.96–2.00 Å
Nb ×1 at 0.0000 0.0000 0.5000; neighbours 6 O at 1.96–2.04 Å
O ×2 at 0.2879 0.0685 0.5159; neighbours 1 Nb at 1.96 Å, 3 Gd at 2.33–2.44 Å
O ×2 at 0.0787 0.6779 0.0582; neighbours 1 Nb at 2.00 Å, 3 Gd at 2.38–2.66 Å
O ×2 at 0.2891 0.0690 0.9507; neighbours 1 Nb at 1.96 Å, 3 Gd at 2.32–2.45 Å
O ×2 at 0.0768 0.6711 0.6015; neighbours 1 Nb at 2.04 Å, 3 Gd at 2.38–2.57 Å
O ×2 at 0.0823 0.9631 0.2602; neighbours 2 Nb at 1.96–1.98 Å, 2 Gd at 2.40–3.15 Å
O ×2 at 0.4420 0.3505 0.1643; neighbours 4 Gd at 2.20–2.34 Å
O ×2 at 0.4562 0.3626 0.6586; neighbours 4 Gd at 2.20–2.30 Å
Volume 148.7 Å³ per formula unit, formation energy -39.72 eV per formula unit